XSe2 (P2_1/c), X = La, Ce, Pr, Nd and Pm (computed, from a machine-learned potential, ±0.7 kcal/mol per atom)

{"compound": "LaSe2", "a (Å)": "8.538", "b (Å)": "4.240", "c (Å)": "8.457", "β (°)": "90.1", "volume per formula unit (Å³)": "76.5", "formation energy from the elements (kcal/mol)": "-139"}
{"compound": "CeSe2", "a (Å)": "8.463", "b (Å)": "4.192", "c (Å)": "8.369", "β (°)": "90.0", "volume per formula unit (Å³)": "74.2", "formation energy from the elements (kcal/mol)": "-136"}
{"compound": "PrSe2", "a (Å)": "8.397", "b (Å)": "4.164", "c (Å)": "8.332", "β (°)": "90.1", "volume per formula unit (Å³)": "72.8", "formation energy from the elements (kcal/mol)": "-133"}
{"compound": "NdSe2", "a (Å)": "8.357", "b (Å)": "4.142", "c (Å)": "8.296", "β (°)": "90.1", "volume per formula unit (Å³)": "71.8", "formation energy from the elements (kcal/mol)": "-133"}
{"compound": "PmSe2", "a (Å)": "8.329", "b (Å)": "4.127", "c (Å)": "8.266", "β (°)": "90.1", "volume per formula unit (Å³)": "71.0", "formation energy from the elements (kcal/mol)": "-133"}

---

Ternary selenides from Li2Se and selenides of group 13 (±0.12 eV)

element  reaction                     reaction energy per formula unit formed (eV)  change in volume (%)
Al       Al2Se3 + Li2Se -> 2 LiAlSe2  -0.40                                         4.2
Ga       Ga2Se3 + Li2Se -> 2 LiGaSe2  -0.30                                         5.2
In       In2Se3 + Li2Se -> 2 LiInSe2  -0.31                                         5.0